## Relaxed crystal structures (calculated, from a machine-learned potential, ±0.7 kcal/mol per atom)

Li2TiP5O15
Space group P2_1/m (No. 11), 46 atoms in the conventional cell
Cell: a = 5.164 Å, b = 13.680 Å, c = 8.493 Å, β = 102.59 °
Li ×4 at 0.1972 0.3563 0.6270; neighbours 3 O at 1.89–1.98 Å
Ti ×2 at 0.5000 0.0000 0.0000; neighbours 6 O at 2.01–2.07 Å
P ×4 at 0.9894 0.6431 0.9801; neighbours 4 O at 1.49–1.58 Å
P ×4 at 0.3675 0.0855 0.3274; neighbours 4 O at 1.46–1.61 Å
P ×2 at 0.3501 0.7500 0.4923; neighbours 4 O at 1.48–1.60 Å
O ×2 at 0.5524 0.7500 0.3924; neighbours 1 P at 1.48 Å, 2 Li at 1.98 Å
O ×4 at 0.2732 0.8792 0.9844; neighbours 1 P at 1.49 Å, 1 Ti at 2.01 Å
O ×4 at 0.2364 0.0592 0.4578; neighbours 1 P at 1.46 Å, 1 Li at 1.89 Å
O ×2 at 0.9339 0.2500 0.5894; neighbours 1 P at 1.48 Å, 2 Li at 1.97 Å
O ×4 at 0.3947 0.6600 0.6156; neighbours 2 P at 1.59 Å
O ×4 at 0.1659 0.3481 0.1994; neighbours 2 P at 1.56–1.61 Å
O ×4 at 0.8461 0.5795 0.0766; neighbours 1 P at 1.50 Å, 1 Ti at 2.07 Å
O ×4 at 0.4686 0.0077 0.2325; neighbours 1 P at 1.50 Å, 1 Ti at 2.02 Å
O ×2 at 0.9691 0.7500 0.0456; neighbours 2 P at 1.58 Å
Volume 292.8 Å³ per formula unit, formation energy -1365 kcal/mol

---

Li3Ti2P3O12
Space group P2_1/c (No. 14), 80 atoms in the conventional cell
Cell: a = 8.766 Å, b = 8.642 Å, c = 14.804 Å, β = 125.59 °
Li ×4 at 0.6206 0.4243 0.6990; neighbours 5 O at 1.92–2.27 Å
Li ×4 at 0.0316 0.2270 0.3223; neighbours 4 O at 1.93–1.98 Å
Li ×4 at 0.6903 0.8027 0.7580; neighbours 4 O at 1.93–2.09 Å
Ti ×4 at 0.8621 0.0426 0.1078; neighbours 6 O at 1.89–2.13 Å
Ti ×4 at 0.6357 0.0300 0.3908; neighbours 6 O at 1.89–2.14 Å
P ×4 at 0.2522 0.8823 0.1505; neighbours 4 O at 1.53–1.54 Å
P ×4 at 0.5451 0.7535 0.0083; neighbours 4 O at 1.53 Å
P ×4 at 0.0484 0.4016 0.1515; neighbours 4 O at 1.50–1.55 Å
O ×4 at 0.9049 0.4032 0.3348; neighbours 1 P at 1.53 Å, 1 Li at 1.96 Å, 1 Ti at 2.08 Å
O ×4 at 0.5252 0.6935 0.0978; neighbours 1 P at 1.53 Å, 1 Li at 1.93 Å, 1 Ti at 2.07 Å
O ×4 at 0.7653 0.6023 0.8379; neighbours 1 P at 1.55 Å, 2 Li at 1.98–2.27 Å, 1 Ti at 2.06 Å
O ×4 at 0.1784 0.5933 0.5290; neighbours 1 P at 1.53 Å, 1 Ti at 1.89 Å
O ×4 at 0.1194 0.5559 0.9616; neighbours 1 P at 1.50 Å, 1 Ti at 1.99 Å
O ×4 at 0.3870 0.6357 0.4283; neighbours 1 P at 1.53 Å, 1 Li at 1.92 Å, 1 Ti at 2.08 Å
O ×4 at 0.2626 0.3321 0.4326; neighbours 1 P at 1.53 Å, 1 Li at 1.93 Å, 1 Ti at 2.03 Å
O ×4 at 0.4589 0.3783 0.0621; neighbours 1 P at 1.53 Å, 1 Ti at 1.89 Å
O ×4 at 0.5953 0.5060 0.2805; neighbours 1 P at 1.54 Å, 2 Li at 1.96–2.17 Å, 1 Ti at 2.14 Å
O ×4 at 0.9199 0.0250 0.2635; neighbours 1 P at 1.55 Å, 2 Li at 1.94–2.25 Å, 1 Ti at 2.06 Å
O ×4 at 0.3285 0.7832 0.6857; neighbours 1 P at 1.54 Å, 1 Li at 1.93 Å, 1 Ti at 2.10 Å
O ×4 at 0.9653 0.7600 0.8102; neighbours 1 P at 1.54 Å, 2 Li at 1.98–2.09 Å, 1 Ti at 2.13 Å
Volume 228.0 Å³ per formula unit, formation energy -1291 kcal/mol

---

LiTiP4O12
Space group C2/m (No. 12), 72 atoms in the conventional cell
Cell: a = 17.155 Å, b = 12.153 Å, c = 5.212 Å, β = 101.85 °
Li ×4 at 0.9123 0.5000 0.9608; neighbours 2 O at 1.82 Å
Ti ×4 at 0.2500 0.2500 0.5000; neighbours 6 O at 2.00–2.06 Å
P ×8 at 0.0774 0.2894 0.6726; neighbours 4 O at 1.46–1.61 Å
P ×8 at 0.3179 0.6204 0.0379; neighbours 4 O at 1.48–1.58 Å
O ×4 at 0.0000 0.2356 0.5000; neighbours 2 P at 1.58 Å
O ×8 at 0.2941 0.3712 0.7473; neighbours 1 P at 1.49 Å, 1 Ti at 2.00 Å
O ×8 at 0.8620 0.3042 0.4953; neighbours 1 P at 1.50 Å, 1 Ti at 2.04 Å
O ×8 at 0.0575 0.3834 0.8232; neighbours 1 P at 1.46 Å, 1 Li at 1.82 Å
O ×8 at 0.1029 0.8135 0.8655; neighbours 2 P at 1.57–1.61 Å
O ×4 at 0.3502 0.5000 0.1107; neighbours 2 P at 1.58 Å
O ×8 at 0.7443 0.3519 0.8125; neighbours 1 P at 1.48 Å, 1 Ti at 2.06 Å
Volume 265.9 Å³ per formula unit, formation energy -1065 kcal/mol